Relaxed crystal structure (computed, ±0.05 eV/atom)

Pb3GaN3
Space group P6_3/m (No. 176), 14 atoms in the conventional cell
Cell: a = 10.309 Å, c = 3.545 Å
Ga ×2 at 0.6667 0.3333 0.7500; neighbours 3 N at 1.86 Å
Pb ×6 at 0.9742 0.6331 0.2500; neighbours 3 N at 2.29–2.32 Å
N ×6 at 0.8714 0.4672 0.7500; neighbours 1 Ga at 1.86 Å, 3 Pb at 2.29–2.32 Å
Volume 163.2 Å³ per formula unit, formation energy 0.362 eV/atom

---

Relaxed crystal structures (±1.2 kcal/mol per atom)

GaSi2N3
Space group Cmc2_1 (No. 36), 24 atoms in the conventional cell
Cell: a = 9.155 Å, b = 5.911 Å, c = 4.845 Å
Ga ×4 at 0.5000 0.0448 0.2301; neighbours 1 N at 1.98 Å, 2 Ga at 2.48 Å
Si ×8 at 0.1788 0.1249 0.9489; neighbours 4 N at 1.67–1.81 Å
N ×8 at 0.2422 0.1274 0.2893; neighbours 3 Si at 1.75–1.81 Å
N ×4 at 0.5000 0.3565 0.3814; neighbours 2 Si at 1.67 Å, 1 Ga at 1.98 Å
Volume 65.5 Å³ per formula unit, formation energy -104 kcal/mol

---

Ga2Sn3N4
Space group P2_1/c (No. 14), 36 atoms in the conventional cell
Cell: a = 6.740 Å, b = 10.476 Å, c = 9.232 Å, β = 110.34 °
Ga ×4 at 0.4673 0.5074 0.1868; neighbours 4 N at 1.88–2.04 Å
Ga ×4 at 0.4884 0.7603 0.2365; neighbours 4 N at 1.93–2.00 Å
Sn ×4 at 0.9853 0.8847 0.7394; neighbours 2 N at 2.22–2.29 Å
Sn ×4 at 0.8456 0.1387 0.6043; neighbours 2 N at 2.06–2.10 Å
Sn ×4 at 0.7318 0.5288 0.5128; neighbours 3 N at 2.08–2.16 Å
N ×4 at 0.6999 0.6252 0.3063; neighbours 2 Ga at 1.95–2.00 Å, 2 Sn at 2.10–2.22 Å
N ×4 at 0.4739 0.4078 0.3784; neighbours 2 Ga at 1.94–2.04 Å, 2 Sn at 2.08–2.16 Å
N ×4 at 0.2495 0.6398 0.1383; neighbours 2 Ga at 1.95–2.00 Å, 2 Sn at 2.10–2.29 Å
N ×4 at 0.5356 0.3612 0.0953; neighbours 2 Ga at 1.88–1.93 Å, 1 Sn at 2.06 Å
Volume 152.8 Å³ per formula unit, formation energy 25 kcal/mol

---

Sr3Ga2N4
Space group Pnna (No. 52), 36 atoms in the conventional cell
Cell: a = 5.926 Å, b = 10.246 Å, c = 9.497 Å
Sr ×4 at 0.2500 0.0000 0.5963; neighbours 6 N at 2.68–2.88 Å
Sr ×8 at 0.3909 0.3456 0.5877; neighbours 6 N at 2.48–3.27 Å
Ga ×4 at 0.8392 0.2500 0.7500; neighbours 4 N at 1.99–2.04 Å
Ga ×4 at 0.2500 0.5000 0.2293; neighbours 4 N at 1.96–1.99 Å
N ×8 at 0.4932 0.0952 0.1680; neighbours 2 Ga at 1.99 Å, 4 Sr at 2.55–2.88 Å
N ×8 at 0.1240 0.1470 0.3760; neighbours 2 Ga at 1.96–2.04 Å, 5 Sr at 2.48–3.27 Å
Volume 144.2 Å³ per formula unit, formation energy -157 kcal/mol

---

Sr3GaN3
Space group P6_3/m (No. 176), 14 atoms in the conventional cell
Cell: a = 7.545 Å, c = 5.390 Å
Sr ×6 at 0.6430 0.7155 0.7500; neighbours 5 N at 2.54–2.71 Å
Ga ×2 at 0.3333 0.6667 0.2500; neighbours 3 N at 1.91 Å
N ×6 at 0.9065 0.5990 0.7500; neighbours 1 Ga at 1.91 Å, 5 Sr at 2.54–2.71 Å
Volume 132.9 Å³ per formula unit, formation energy -120 kcal/mol
Same arrangement of atoms: Ca3NiN3, Sr3WN3, Sr3RhN3, Ba3ScN3